Crystal structure (computed, machine-learned potential, ±0.05 eV/atom)

YbNdHg2
Space group Fm-3m (No. 225), 16 atoms in the conventional cell
Cell: a = 7.474 Å
Yb ×4 at 0.0000 0.5000 0.0000; neighbours 8 Hg at 3.24 Å, 6 Nd at 3.74 Å
Nd ×4 at 0.0000 0.0000 0.0000; neighbours 8 Hg at 3.24 Å, 6 Yb at 3.74 Å
Hg ×8 at 0.2500 0.2500 0.7500; neighbours 4 Nd at 3.24 Å, 4 Yb at 3.24 Å
Volume 104.4 Å³ per formula unit, formation energy -0.657 eV/atom

* * *

MYbHg2, M = La, Ce, Pr, Tb, Tm and Lu, space group Fm-3m (No. 225) (±0.05 eV per atom)

compound	a (Å)	volume per formula unit (Å³)	M–Hg distance (Å)	formation energy (eV per formula unit)
LaYbHg2	7.591	109.4	3.29	-2.62
CeYbHg2	7.540	107.2	3.26	-2.56
PrYbHg2	7.499	105.4	3.25	-2.62
TbYbHg2	7.370	100.1	3.19	-2.58
TmYbHg2	7.309	97.6	3.16	-2.55
LuYbHg2	7.276	96.3	3.15	-2.46

* * *

Yb2HgR, R = Ga, In and Tl, space group Fm-3m (No. 225) (±1.2 kcal/mol per atom)

compound,a (Å),volume per formula unit (Å³),R–Yb distance (Å),formation energy (kcal/mol)
Yb2HgGa,7.309,97.6,3.17,-52
Yb2HgIn,7.514,106.1,3.25,-54
Yb2HgTl,7.530,106.8,3.26,-55

* * *

Crystal structure (±0.05 eV/atom)

### Yb2InGa
Space group Fm-3m (No. 225), 16 atoms in the conventional cell
Cell: a = 7.394 Å
Yb ×8 at 0.7500 0.7500 0.2500; neighbours 4 In at 3.20 Å, 4 Ga at 3.20 Å, 6 Yb at 3.70 Å
In ×4 at 0.0000 0.0000 0.0000; neighbours 8 Yb at 3.20 Å
Ga ×4 at 0.0000 0.5000 0.0000; neighbours 8 Yb at 3.20 Å
Volume 101.1 Å³ per formula unit, formation energy −0.496 eV/atom
Same arrangement of atoms: Dy2OsZn, LiAu2Ge, LiY2Ag, Y2CdHg

* * *

Polymorphs of YbZnIn (±1.9 kJ/mol)

A) P6_3/mmc, 68.5 Å³ per formula unit, energy above the lowest 0.2 kJ/mol; a = 4.714 Å, c = 7.122 Å
   Yb (0.000, 0.000, 0.500): 6 In at 3.25 Å, 6 Zn at 3.25 Å, 2 Yb at 3.56 Å
   Zn (0.667, 0.333, 0.750): 3 In at 2.72 Å, 6 Yb at 3.25 Å
   In (0.667, 0.333, 0.250): 3 Zn at 2.72 Å, 6 Yb at 3.25 Å

B) P-6m2, 68.8 Å³ per formula unit, energy above the lowest 0.0 kJ/mol; a = 4.716 Å, c = 3.574 Å
   Yb (0.667, 0.333, 0.000): 6 Zn at 3.26 Å, 6 In at 3.26 Å, 2 Yb at 3.57 Å
   Zn (0.333, 0.667, 0.500): 3 In at 2.72 Å, 6 Yb at 3.26 Å
   In (0.000, 0.000, 0.500): 3 Zn at 2.72 Å, 6 Yb at 3.26 Å

* * *

Crystal structure (±0.05 eV per atom)

Yb2IrCu
Space group Fm-3m (No. 225), 16 atoms in the conventional cell
Cell: a = 6.732 Å
Yb ×8 at 0.2500 0.2500 0.7500; neighbours 4 Ir at 2.92 Å, 4 Cu at 2.92 Å, 6 Yb at 3.37 Å
Cu ×4 at 0.5000 0.5000 0.0000; neighbours 8 Yb at 2.92 Å, 6 Ir at 3.37 Å
Ir ×4 at 0.5000 0.0000 0.0000; neighbours 8 Yb at 2.92 Å, 6 Cu at 3.37 Å
Volume 76.3 Å³ per formula unit, formation energy -1.33 eV per formula unit
Same arrangement of atoms: CrMn2Ru, ScMoTc2, ScAg2Al, Er2OsPd

* * *

Polymorphs of La3Yb (±3 kJ/mol)

A) P6_3/mmc, 149.4 Å³ per formula unit, relative energy 2.1 kJ/mol
   La: 8 La at 3.72–3.78 Å, 4 Yb at 3.72–3.78 Å
   Yb: 12 La at 3.72–3.78 Å
B) I4/mmm, 147.5 Å³ per formula unit, relative energy 0.0 kJ/mol
   La: 8 La at 3.73 Å, 4 Yb at 3.74 Å
   La: 4 Yb at 3.73 Å, 8 La at 3.74 Å
   Yb: 12 La at 3.73 Å

* * *

Polymorphs of LiYb3 (±0.6 kcal/mol)

A) Fm-3m, 146.5 Å³ per formula unit, energy above the lowest 1.5 kcal/mol; a = 8.369 Å
   Li (0.500, 0.000, 0.000): 8 Yb at 3.62 Å
   Yb (0.750, 0.750, 0.750): 4 Li at 3.62 Å, 10 Yb at 3.62–4.18 Å
   Yb (0.000, 0.000, 0.000): 8 Yb at 3.62 Å
B) P6_3/m, 146.2 Å³ per formula unit, energy above the lowest 0.0 kcal/mol; a = 7.456 Å, c = 6.075 Å
   Li (0.667, 0.333, 0.250): 12 Yb at 3.66–3.80 Å
   Yb (0.159, 0.336, 0.250): 4 Li at 3.66–3.80 Å, 8 Yb at 3.70–3.76 Å
C) I4/mmm, 147.0 Å³ per formula unit, energy above the lowest 0.8 kcal/mol; a = 5.214 Å, c = 10.814 Å
   Li (0.000, 0.000, 0.000): 12 Yb at 3.69–3.76 Å
   Yb (0.500, 0.000, 0.750): 8 Yb at 3.69–3.76 Å, 4 Li at 3.76 Å
   Yb (0.000, 0.000, 0.500): 4 Li at 3.69 Å, 8 Yb at 3.76 Å

* * *

Polymorphs of Li3Yb (±7 meV/atom)

a) Fm-3m, 109.0 Å³ per formula unit, relative energy 42 meV/atom; a = 7.583 Å
   Li (0.250, 0.750, 0.750): 4 Yb at 3.28 Å
   Li (0.000, 0.000, 0.500): 6 Yb at 3.79 Å
   Yb (0.000, 0.500, 0.500): 14 Li at 3.28–3.79 Å
b) P2_1/m, 105.7 Å³ per formula unit, relative energy 0 meV/atom; a = 6.448 Å, b = 4.231 Å, c = 7.961 Å, β = 103.3 °
   Li (0.697, 0.750, 0.246): 5 Li at 2.85–2.94 Å, 4 Yb at 3.38–3.57 Å
   Li (0.107, 0.750, 0.921): 6 Li at 2.94–3.06 Å, 3 Yb at 3.69–3.81 Å
   Li (0.594, 0.750, 0.876): 5 Li at 2.85–3.06 Å, 3 Yb at 3.50–3.89 Å
   Yb (0.771, 0.250, 0.587): 10 Li at 3.38–3.89 Å, 6 Yb at 4.05–4.23 Å

* * *

Mg2ZYb, Z = La, Ce, Nd and Eu, space group Fm-3m (No. 225) (±0.05 eV/atom)

| compound | a (Å) | volume per formula unit (Å³) | formation energy (eV/atom) |
| --- | --- | --- | --- |
| Mg2LaYb | 7.871 | 121.9 | -0.115 |
| Mg2CeYb | 7.796 | 118.5 | -0.087 |
| Mg2NdYb | 7.751 | 116.4 | -0.090 |
| Mg2EuYb | 7.997 | 127.9 | -0.079 |